# Crystal structures (computed, ±0.04 eV per atom)

K10Th3P10S36
Space group C2/c (No. 15), 236 atoms in the conventional cell
Cell: a = 32.664 Å, b = 8.956 Å, c = 27.188 Å, β = 126.02 °
K ×8 at 0.8166 0.9494 0.5742; neighbours 8 S at 3.14–3.89 Å
K ×8 at 0.4750 0.8930 0.1284; neighbours 9 S at 3.13–3.96 Å
K ×8 at 0.3549 0.0544 0.1643; neighbours 8 S at 3.20–3.81 Å
K ×8 at 0.2257 0.9380 0.7626; neighbours 7 S at 3.10–3.47 Å
K ×8 at 0.4306 0.7425 0.9102; neighbours 7 S at 3.15–3.89 Å
Th ×8 at 0.1374 0.7004 0.5561; neighbours 8 S at 2.82–2.94 Å
Th ×4 at 0.0000 0.0289 0.7500; neighbours 8 S at 2.86–2.90 Å
P ×8 at 0.5720 0.3109 0.4002; neighbours 4 S at 2.03 Å
P ×8 at 0.3163 0.5698 0.8917; neighbours 4 S at 1.98–2.13 Å
P ×8 at 0.0988 0.3754 0.1526; neighbours 4 S at 1.97–2.14 Å
P ×8 at 0.8986 0.8563 0.7459; neighbours 4 S at 1.97–2.13 Å
P ×8 at 0.3159 0.1198 0.4705; neighbours 4 S at 1.98–2.12 Å
S ×8 at 0.0755 0.8392 0.6618; neighbours 2 P at 2.13 Å, 1 K at 3.52 Å
S ×8 at 0.3857 0.1019 0.4896; neighbours 1 P at 2.02 Å, 1 Th at 2.89 Å, 2 K at 3.13–3.53 Å
S ×8 at 0.9498 0.7505 0.7385; neighbours 1 P at 2.03 Å, 1 Th at 2.90 Å, 3 K at 3.21–3.77 Å
S ×8 at 0.5408 0.1986 0.3202; neighbours 1 P at 2.04 Å, 1 Th at 2.89 Å, 2 K at 3.25–3.43 Å
S ×8 at 0.1887 0.7970 0.1696; neighbours 1 P at 1.98 Å, 3 K at 3.10–3.17 Å
S ×8 at 0.5911 0.4207 0.2575; neighbours 1 P at 2.04 Å, 1 Th at 2.90 Å, 2 K at 3.74–3.89 Å
S ×8 at 0.2728 0.0401 0.9066; neighbours 1 P at 2.04 Å, 1 Th at 2.86 Å, 2 K at 3.35–3.38 Å
S ×8 at 0.0855 0.4642 0.6912; neighbours 1 P at 1.97 Å, 3 K at 3.18–3.22 Å
S ×8 at 0.0401 0.2612 0.9414; neighbours 1 P at 2.03 Å, 1 Th at 2.88 Å, 2 K at 3.16–3.51 Å
S ×8 at 0.9399 0.9684 0.6222; neighbours 1 P at 2.04 Å, 1 Th at 2.86 Å, 2 K at 3.40–3.43 Å
S ×8 at 0.1112 0.9954 0.0445; neighbours 1 P at 2.03 Å, 1 Th at 2.82 Å, 1 K at 3.15 Å
S ×8 at 0.3292 0.8573 0.3212; neighbours 1 P at 2.02 Å, 1 Th at 2.88 Å, 2 K at 3.25–3.32 Å
S ×8 at 0.6913 0.8875 0.4621; neighbours 1 P at 1.98 Å, 3 K at 3.14–3.42 Å
S ×8 at 0.3295 0.2787 0.6884; neighbours 1 P at 1.97 Å, 3 K at 3.14–3.26 Å
S ×8 at 0.2867 0.3363 0.4367; neighbours 2 P at 2.12 Å, 1 K at 3.41 Å
S ×8 at 0.4464 0.1147 0.9400; neighbours 1 P at 2.04 Å, 1 Th at 2.91 Å, 3 K at 3.40–3.96 Å
S ×8 at 0.2722 0.6164 0.3622; neighbours 1 P at 2.04 Å, 1 Th at 2.94 Å, 2 K at 3.47–3.81 Å
S ×8 at 0.1470 0.2367 0.9590; neighbours 1 P at 2.03 Å, 1 Th at 2.89 Å, 2 K at 3.18–3.81 Å
Volume 1608.3 Å³ per formula unit, formation energy -62.29 eV per formula unit

KTiPS5
Space group C2/m (No. 12), 32 atoms in the conventional cell
Cell: a = 17.542 Å, b = 7.034 Å, c = 6.278 Å, β = 97.83 °
K ×4 at 0.2302 0.0000 0.7342; neighbours 8 S at 3.16–3.63 Å
Ti ×4 at 0.0000 0.7774 0.5000; neighbours 6 S at 2.29–2.61 Å
P ×4 at 0.1334 0.5000 0.7137; neighbours 4 S at 1.99–2.08 Å
S ×8 at 0.4140 0.2345 0.1641; neighbours 1 P at 2.04 Å, 1 Ti at 2.44 Å, 1 K at 3.28 Å
S ×4 at 0.2523 0.0000 0.2436; neighbours 1 P at 1.99 Å, 4 K at 3.16–3.53 Å
S ×4 at 0.0857 0.5000 0.3923; neighbours 1 P at 2.08 Å, 2 Ti at 2.61 Å, 1 K at 3.43 Å
S ×4 at 0.0628 0.0000 0.3234; neighbours 2 Ti at 2.29 Å, 1 K at 3.63 Å
Volume 191.8 Å³ per formula unit, formation energy -8.44 eV per formula unit

K3Ti2P5S18
Space group C2/c (No. 15), 112 atoms in the conventional cell
Cell: a = 22.702 Å, b = 6.013 Å, c = 20.293 Å, β = 105.44 °
K ×8 at 0.1555 0.8793 0.1733; neighbours 10 S at 3.24–3.93 Å
K ×4 at 0.0000 0.0000 0.0000; neighbours 10 S at 3.16–3.82 Å
Ti ×8 at 0.1174 0.7401 0.3712; neighbours 6 S at 2.39–2.48 Å
P ×8 at 0.2446 0.8955 0.3582; neighbours 4 S at 1.95–2.13 Å
P ×4 at 0.0000 0.7472 0.2500; neighbours 4 S at 2.04 Å
P ×8 at 0.1220 0.4327 0.0170; neighbours 4 S at 1.96–2.13 Å
S ×8 at 0.2104 0.5780 0.0530; neighbours 2 P at 2.13 Å, 1 K at 3.52 Å
S ×8 at 0.0764 0.5569 0.2618; neighbours 1 P at 2.04 Å, 1 Ti at 2.43 Å, 1 K at 3.45 Å
S ×8 at 0.2908 0.8827 0.2897; neighbours 1 P at 1.95 Å, 3 K at 3.24–3.34 Å
S ×8 at 0.4061 0.9074 0.0750; neighbours 1 P at 2.05 Å, 1 Ti at 2.41 Å, 1 K at 3.82 Å
S ×8 at 0.3367 0.5642 0.1661; neighbours 1 P at 2.05 Å, 1 Ti at 2.42 Å, 1 K at 3.40 Å
S ×8 at 0.1330 0.8882 0.4887; neighbours 1 P at 2.05 Å, 1 Ti at 2.48 Å, 2 K at 3.16–3.90 Å
S ×8 at 0.2180 0.5926 0.3859; neighbours 1 P at 2.04 Å, 1 Ti at 2.39 Å, 1 K at 3.63 Å
S ×8 at 0.0189 0.9397 0.3358; neighbours 1 P at 2.04 Å, 1 Ti at 2.47 Å, 2 K at 3.49–3.93 Å
S ×8 at 0.0692 0.4729 0.0783; neighbours 1 P at 1.96 Å, 3 K at 3.39–3.70 Å
Volume 667.5 Å³ per formula unit, formation energy -22.76 eV per formula unit

K5UP3S12
Space group P2_1/c (No. 14), 84 atoms in the conventional cell
Cell: a = 14.692 Å, b = 16.785 Å, c = 9.856 Å, β = 109.45 °
K ×4 at 0.6871 0.0105 0.5470; neighbours 9 S at 3.04–4.00 Å
K ×4 at 0.0677 0.7954 0.6600; neighbours 8 S at 3.24–3.76 Å
K ×4 at 0.4403 0.8026 0.2883; neighbours 7 S at 3.17–3.86 Å
K ×4 at 0.9927 0.0365 0.7941; neighbours 8 S at 3.11–3.84 Å
K ×4 at 0.7601 0.6928 0.2975; neighbours 6 S at 3.16–3.33 Å
U ×4 at 0.6684 0.9992 0.1045; neighbours 8 S at 2.78–3.02 Å
P ×4 at 0.8118 0.1074 0.9347; neighbours 4 S at 2.01–2.09 Å
P ×4 at 0.8378 0.8995 0.4005; neighbours 4 S at 2.00–2.07 Å
P ×4 at 0.5148 0.9077 0.7730; neighbours 4 S at 1.99–2.08 Å
S ×4 at 0.7758 0.1529 0.7348; neighbours 1 P at 2.01 Å, 4 K at 3.04–3.62 Å
S ×4 at 0.5538 0.8833 0.6023; neighbours 1 P at 1.99 Å, 4 K at 3.07–3.80 Å
S ×4 at 0.5174 0.0263 0.8338; neighbours 1 P at 2.08 Å, 2 U at 2.88–3.02 Å, 2 K at 3.25–4.00 Å
S ×4 at 0.7835 0.9854 0.9306; neighbours 1 P at 2.09 Å, 1 U at 2.79 Å, 4 K at 3.24–3.84 Å
S ×4 at 0.6263 0.1225 0.2704; neighbours 1 P at 2.04 Å, 1 U at 2.83 Å, 2 K at 3.17 Å
S ×4 at 0.9201 0.8247 0.3326; neighbours 1 P at 2.01 Å, 4 K at 3.11–3.76 Å
S ×4 at 0.7230 0.1499 0.0418; neighbours 1 P at 2.06 Å, 1 U at 2.78 Å, 2 K at 3.43–3.59 Å
S ×4 at 0.8698 0.8958 0.6146; neighbours 1 P at 2.00 Å, 4 K at 3.14–3.26 Å
S ×4 at 0.9505 0.1315 0.0457; neighbours 1 P at 2.01 Å, 4 K at 3.18–3.38 Å
S ×4 at 0.5996 0.8525 0.9567; neighbours 1 P at 2.05 Å, 1 U at 2.87 Å, 2 K at 3.33–3.52 Å
S ×4 at 0.8426 0.0153 0.3309; neighbours 1 P at 2.07 Å, 1 U at 2.79 Å, 3 K at 3.18–3.61 Å
S ×4 at 0.6927 0.8740 0.3011; neighbours 1 P at 2.07 Å, 1 U at 2.80 Å, 3 K at 3.20–3.86 Å
Volume 572.9 Å³ per formula unit, formation energy -23.70 eV per formula unit

---

# Crystal structures (±3 kJ/mol per atom)

### K4VP2S9
Space group Pna2_1 (No. 33), 64 atoms in the conventional cell
Cell: a = 19.197 Å, b = 6.724 Å, c = 12.732 Å
K ×4 at 0.5678 0.7492 0.3273; neighbours 8 S at 3.12–3.47 Å
K ×4 at 0.8180 0.2549 0.3761; neighbours 8 S at 3.12–3.48 Å
K ×4 at 0.4642 0.7431 0.0272; neighbours 8 S at 3.26–3.55 Å
K ×4 at 0.2147 0.2504 0.6758; neighbours 8 S at 3.27–3.52 Å
V ×4 at 0.1250 0.1416 0.1015; neighbours 5 S at 2.11–2.37 Å
P ×4 at 0.7685 0.2518 0.0015; neighbours 4 S at 1.99–2.09 Å
P ×4 at 0.4816 0.2482 0.2015; neighbours 4 S at 1.99–2.09 Å
S ×4 at 0.4864 0.7490 0.5445; neighbours 1 P at 2.09 Å, 1 V at 2.37 Å, 3 K at 3.18–3.55 Å
S ×4 at 0.1247 0.8283 0.1015; neighbours 1 V at 2.11 Å, 4 K at 3.12–3.27 Å
S ×4 at 0.9336 0.5038 0.2414; neighbours 1 P at 1.99 Å, 4 K at 3.25–3.40 Å
S ×4 at 0.6831 0.5007 0.4610; neighbours 1 P at 1.99 Å, 4 K at 3.25–3.38 Å
S ×4 at 0.4187 0.7493 0.7656; neighbours 1 P at 2.08 Å, 1 V at 2.36 Å, 3 K at 3.44–3.47 Å
S ×4 at 0.0689 0.9951 0.7439; neighbours 1 P at 2.00 Å, 4 K at 3.22–3.40 Å
S ×4 at 0.6816 0.9998 0.4595; neighbours 1 P at 2.00 Å, 4 K at 3.23–3.40 Å
S ×4 at 0.8312 0.7525 0.4373; neighbours 1 P at 2.08 Å, 1 V at 2.36 Å, 3 K at 3.44–3.48 Å
S ×4 at 0.2366 0.2465 0.1585; neighbours 1 P at 2.09 Å, 1 V at 2.37 Å, 3 K at 3.18–3.52 Å
Volume 410.9 Å³ per formula unit, formation energy -1610 kJ/mol

### K2ScP2Se7
Space group C2/c (No. 15), 96 atoms in the conventional cell
Cell: a = 22.574 Å, b = 6.714 Å, c = 19.781 Å, β = 113.86 °
K ×8 at 0.2990 0.3056 0.8297; neighbours 9 Se at 3.27–4.21 Å
K ×8 at 0.5050 0.4677 0.3588; neighbours 8 Se at 3.33–3.96 Å
Sc ×8 at 0.3326 0.8317 0.9984; neighbours 6 Se at 2.67–2.75 Å
P ×8 at 0.4494 0.9838 0.9566; neighbours 3 Se at 2.13–2.22 Å, 1 P at 2.25 Å
P ×8 at 0.1781 0.9044 0.8563; neighbours 4 Se at 2.14–2.26 Å
Se ×8 at 0.4271 0.6677 0.9684; neighbours 1 P at 2.22 Å, 1 Sc at 2.67 Å, 3 K at 3.41–3.92 Å
Se ×8 at 0.3928 0.1748 0.0002; neighbours 1 P at 2.22 Å, 1 Sc at 2.67 Å, 2 K at 3.29–3.43 Å
Se ×8 at 0.7167 0.5138 0.9743; neighbours 1 P at 2.26 Å, 2 Sc at 2.72–2.75 Å, 1 K at 4.21 Å
Se ×8 at 0.2687 0.7915 0.8510; neighbours 1 P at 2.22 Å, 1 Sc at 2.69 Å, 3 K at 3.27–3.58 Å
Se ×8 at 0.3881 0.8370 0.1466; neighbours 1 P at 2.19 Å, 1 Sc at 2.68 Å, 1 K at 3.49 Å
Se ×8 at 0.4414 0.0558 0.8482; neighbours 1 P at 2.13 Å, 3 K at 3.48–3.77 Å
Se ×8 at 0.3636 0.3599 0.2216; neighbours 1 P at 2.14 Å, 4 K at 3.33–3.96 Å
Volume 342.8 Å³ per formula unit, formation energy -1091 kJ/mol